Crystal structures (calculated, from a machine-learned potential, ±1.2 kcal/mol per atom)

### K6Tl2Sb3
Space group C2/c (No. 15), 88 atoms in the conventional cell
Cell: a = 9.838 Å, b = 16.884 Å, c = 19.550 Å, β = 104.09 °
K ×8 at 0.9110 0.5741 0.0534; neighbours 4 Sb at 3.50–3.66 Å, 3 Tl at 3.62–3.83 Å, 5 K at 3.82–4.11 Å
K ×8 at 0.9434 0.2727 0.0534; neighbours 2 Tl at 3.55–3.77 Å, 4 Sb at 3.59–3.72 Å, 6 K at 3.78–4.02 Å
K ×8 at 0.8327 0.7560 0.1781; neighbours 2 Tl at 3.39–4.14 Å, 4 Sb at 3.48–3.65 Å, 7 K at 3.77–4.47 Å
K ×8 at 0.8295 0.4153 0.1775; neighbours 2 Tl at 3.39–4.16 Å, 4 Sb at 3.55–3.61 Å, 7 K at 3.78–4.47 Å
K ×8 at 0.0316 0.0937 0.9459; neighbours 4 Sb at 3.52–3.77 Å, 2 Tl at 3.53–3.78 Å, 6 K at 3.78–3.96 Å
K ×4 at 0.0000 0.9758 0.2500; neighbours 4 Sb at 3.44–3.52 Å, 7 K at 3.80–4.16 Å, 4 Tl at 3.90–4.06 Å
K ×4 at 0.0000 0.2008 0.2500; neighbours 4 Sb at 3.43–3.59 Å, 7 K at 3.80–4.10 Å, 4 Tl at 3.94–4.11 Å
Tl ×8 at 0.2917 0.5851 0.0700; neighbours 3 Sb at 3.17–3.20 Å, 8 K at 3.53–4.11 Å
Tl ×8 at 0.1436 0.5855 0.2278; neighbours 3 Sb at 3.04–3.12 Å, 1 Tl at 3.15 Å, 7 K at 3.39–4.16 Å
Sb ×8 at 0.1670 0.4392 0.1386; neighbours 2 Tl at 3.06–3.19 Å, 8 K at 3.50–3.77 Å
Sb ×8 at 0.3760 0.5887 0.3683; neighbours 2 Tl at 3.12–3.20 Å, 8 K at 3.43–3.72 Å
Sb ×8 at 0.1579 0.7286 0.1358; neighbours 2 Tl at 3.04–3.17 Å, 8 K at 3.52–3.69 Å
Volume 393.7 Å³ per formula unit, formation energy -116 kcal/mol

### K3Sc
Space group Fm-3m (No. 225), 16 atoms in the conventional cell
Cell: a = 9.534 Å
K ×8 at 0.2500 0.7500 0.7500; neighbours 10 K at 4.13–4.77 Å, 4 Sc at 4.13 Å
K ×4 at 0.5000 0.0000 0.0000; neighbours 8 K at 4.13 Å
Sc ×4 at 0.0000 0.0000 0.0000; neighbours 8 K at 4.13 Å
Volume 216.7 Å³ per formula unit, formation energy 56 kcal/mol

### KSe3
Space group P1 (No. 1), 8 atoms in the conventional cell
Cell: a = 5.344 Å, b = 5.997 Å, c = 8.908 Å, α = 87.26 °, β = 89.78 °, γ = 63.62 °
K ×1 at 0.2051 0.7857 0.7038; neighbours 10 Se at 3.29–4.02 Å
K ×1 at 0.9867 0.2151 0.2959; neighbours 10 Se at 3.29–4.01 Å
Se ×1 at 0.3148 0.5907 0.3527; neighbours 1 Se at 2.33 Å, 4 K at 3.34–3.47 Å
Se ×1 at 0.9105 0.4089 0.6473; neighbours 1 Se at 2.33 Å, 4 K at 3.33–3.48 Å
Se ×1 at 0.1358 0.6273 0.1096; neighbours 2 Se at 2.33–2.40 Å, 3 K at 3.29–3.75 Å
Se ×1 at 0.7617 0.3739 0.8901; neighbours 2 Se at 2.33–2.40 Å, 3 K at 3.29–3.76 Å
Se ×1 at 0.5714 0.0808 0.8781; neighbours 2 Se at 2.30–2.40 Å, 3 K at 3.45–4.02 Å
Se ×1 at 0.6522 0.9177 0.1225; neighbours 2 Se at 2.30–2.40 Å, 3 K at 3.45–4.01 Å
Volume 127.7 Å³ per formula unit, formation energy -47 kcal/mol

### K2Se5
Space group P2_12_12_1 (No. 19), 28 atoms in the conventional cell
Cell: a = 6.649 Å, b = 6.923 Å, c = 17.564 Å
K ×4 at 0.8789 0.0876 0.5067; neighbours 11 Se at 3.40–4.20 Å
K ×4 at 0.0905 0.7559 0.3402; neighbours 11 Se at 3.28–3.97 Å
Se ×4 at 0.4647 0.6185 0.2072; neighbours 2 Se at 2.35 Å, 3 K at 3.54–4.20 Å
Se ×4 at 0.2625 0.8603 0.1510; neighbours 2 Se at 2.36 Å, 4 K at 3.48–3.61 Å
Se ×4 at 0.9274 0.7526 0.1638; neighbours 1 Se at 2.36 Å, 5 K at 3.28–3.60 Å
Se ×4 at 0.0826 0.6478 0.6258; neighbours 2 Se at 2.34 Å, 4 K at 3.39–3.94 Å
Se ×4 at 0.9009 0.5786 0.5150; neighbours 1 Se at 2.34 Å, 6 K at 3.40–3.68 Å
Volume 202.1 Å³ per formula unit, formation energy -109 kcal/mol

### K57Se34
Space group P1 (No. 1), 91 atoms in the conventional cell
Cell: a = 5.925 Å, b = 9.449 Å, c = 54.799 Å, α = 90.04 °, β = 90.10 °, γ = 108.07 °
K: neighbours 3 to 6 Se at 3.13–4.21 Å
Se: neighbours 8 to 10 K at 3.13–4.21 Å, 0 to 1 Se at 2.42 Å
Volume 2916.4 Å³ per formula unit, formation energy -2528 kcal/mol

### K2Se
Space group Fm-3m (No. 225), 12 atoms in the conventional cell
Cell: a = 7.610 Å
K ×8 at 0.2500 0.7500 0.2500; neighbours 4 Se at 3.30 Å
Se ×4 at 0.0000 0.5000 0.5000; neighbours 8 K at 3.30 Å
Volume 110.2 Å³ per formula unit, formation energy -89 kcal/mol

* * *

Crystal structures (±0.03 eV per atom)

K4Sn3Se8
Space group Ccce (No. 68), 60 atoms in the conventional cell, origin choice 2
Cell: a = 8.131 Å, b = 27.712 Å, c = 8.104 Å
K ×8 at 0.5000 0.6435 0.7500
K ×8 at 0.0000 0.4836 0.7500
Sn ×8 at 0.0000 0.6238 0.7500
Sn ×4 at 0.0000 0.7500 0.7500
Se ×16 at 0.8356 0.3106 0.4143
Se ×16 at 0.3169 0.5767 0.4336
Volume 456.5 Å³ per formula unit, formation energy -14.03 eV per formula unit

K4SnSe4
Space group Pnma (No. 62), 36 atoms in the conventional cell
Cell: a = 14.392 Å, b = 10.172 Å, c = 8.301 Å
K ×4 at 0.5000 0.0000 0.0000
K ×4 at 0.0780 0.7500 0.9886
K ×8 at 0.2254 0.0499 0.8424
Sn ×4 at 0.8334 0.7500 0.7600
Se ×4 at 0.6749 0.2500 0.9556
Se ×8 at 0.4160 0.5483 0.6465
Se ×4 at 0.1710 0.7500 0.6204
Volume 303.8 Å³ per formula unit, formation energy -10.75 eV per formula unit

KSnSe2
Space group I-42m (No. 121), 16 atoms in the conventional cell
Cell: a = 7.891 Å, c = 7.323 Å
K ×4 at 0.0000 0.5000 0.5000
Sn ×2 at 0.0000 0.0000 0.5000
Sn ×2 at 0.5000 0.5000 0.5000
Se ×8 at 0.8180 0.8180 0.7091
Volume 114.0 Å³ per formula unit, formation energy -3.43 eV per formula unit